Crystal structures (calculated, from a machine-learned potential, ±0.05 eV/atom)

Rb2AgCrF6
Space group Fm-3m (No. 225), 40 atoms in the conventional cell
Cell: a = 8.577 Å
Rb ×8 at 0.7500 0.7500 0.2500; neighbours 12 F at 3.04 Å
Cr ×4 at 0.5000 0.0000 0.0000; neighbours 6 F at 1.90 Å
Ag ×4 at 0.0000 0.0000 0.0000; neighbours 6 F at 2.39 Å
F ×24 at 0.7219 0.0000 0.0000; neighbours 1 Cr at 1.90 Å, 1 Ag at 2.39 Å, 4 Rb at 3.04 Å
Volume 157.7 Å³ per formula unit, formation energy -2.723 eV/atom

Na3HS2O8
Space group P1 (No. 1), 56 atoms in the conventional cell
Cell: a = 8.614 Å, b = 9.062 Å, c = 9.598 Å, α = 90.05 °, β = 90.26 °, γ = 109.27 °
Na ×1 at 0.0063 0.9902 0.0017; neighbours 6 O at 2.18–2.60 Å
Na ×1 at 0.4903 0.4806 0.0051; neighbours 6 O at 2.30–2.72 Å
Na ×1 at 0.7488 0.2771 0.0057; neighbours 6 O at 2.31–2.51 Å
Na ×1 at 0.3782 0.1172 0.8512; neighbours 6 O at 2.30–2.52 Å
Na ×1 at 0.0013 0.5010 0.5031; neighbours 6 O at 2.21–2.52 Å
Na ×1 at 0.4911 0.9871 0.4981; neighbours 6 O at 2.25–2.65 Å
Na ×1 at 0.2599 0.2176 0.5106; neighbours 6 O at 2.33–2.54 Å
Na ×1 at 0.6194 0.3651 0.3358; neighbours 7 O at 2.31–2.78 Å
Na ×1 at 0.2475 0.7151 0.9945; neighbours 6 O at 2.31–2.54 Å
Na ×1 at 0.6159 0.8668 0.1531; neighbours 7 O at 2.28–2.95 Å
Na ×1 at 0.7483 0.7708 0.4947; neighbours 6 O at 2.31–2.52 Å
Na ×1 at 0.3766 0.6219 0.6654; neighbours 7 O at 2.29–2.80 Å
H ×1 at 0.8723 0.8899 0.7539; neighbours 1 O at 1.04 Å
H ×1 at 0.8726 0.3935 0.7491; neighbours 1 O at 1.05 Å
H ×1 at 0.0959 0.1088 0.2735; neighbours 1 O at 1.03 Å
H ×1 at 0.1270 0.5990 0.2535; neighbours 1 O at 1.05 Å
S ×1 at 0.1366 0.8563 0.6882; neighbours 4 O at 1.46–1.49 Å
S ×1 at 0.6294 0.4052 0.6812; neighbours 4 O at 1.45–1.54 Å
S ×1 at 0.1337 0.3510 0.8116; neighbours 4 O at 1.46–1.49 Å
S ×1 at 0.3677 0.0878 0.1799; neighbours 4 O at 1.46–1.48 Å
S ×1 at 0.8578 0.1349 0.3125; neighbours 4 O at 1.45–1.55 Å
S ×1 at 0.3695 0.5848 0.3197; neighbours 4 O at 1.45–1.54 Å
S ×1 at 0.8642 0.6386 0.1908; neighbours 4 O at 1.46–1.49 Å
S ×1 at 0.6301 0.9023 0.8182; neighbours 4 O at 1.45–1.54 Å
O ×1 at 0.1513 0.8672 0.8417; neighbours 1 S at 1.48 Å, 3 Na at 2.34–2.47 Å
O ×1 at 0.2623 0.9941 0.6284; neighbours 1 S at 1.47 Å, 3 Na at 2.33–2.46 Å
O ×1 at 0.9701 0.8561 0.6461; neighbours 1 S at 1.49 Å, 1 Na at 2.31 Å
O ×1 at 0.1608 0.7133 0.6377; neighbours 1 S at 1.46 Å, 2 Na at 2.29–2.34 Å
O ×1 at 0.6065 0.5502 0.6393; neighbours 1 S at 1.45 Å, 2 Na at 2.29–2.41 Å
O ×1 at 0.8154 0.4361 0.6695; neighbours 1 H at 1.05 Å, 1 S at 1.54 Å, 1 Na at 2.21 Å
O ×1 at 0.5852 0.3642 0.8258; neighbours 1 S at 1.46 Å, 3 Na at 2.31–2.51 Å
O ×1 at 0.5471 0.2778 0.5863; neighbours 1 S at 1.46 Å, 3 Na at 2.46–2.65 Å
O ×1 at 0.1520 0.3692 0.6585; neighbours 1 S at 1.48 Å, 3 Na at 2.37–2.52 Å
O ×1 at 0.2559 0.4877 0.8779; neighbours 1 S at 1.48 Å, 3 Na at 2.37–2.43 Å
O ×1 at 0.9653 0.3468 0.8510; neighbours 1 S at 1.49 Å, 1 Na at 2.31 Å
O ×1 at 0.1583 0.2070 0.8576; neighbours 1 S at 1.46 Å, 2 Na at 2.30–2.41 Å
O ×1 at 0.3882 0.9414 0.1339; neighbours 1 S at 1.46 Å, 2 Na at 2.28–2.41 Å
O ×1 at 0.1931 0.0757 0.1636; neighbours 1 S at 1.48 Å, 1 Na at 2.18 Å
O ×1 at 0.4151 0.1201 0.3272; neighbours 1 S at 1.47 Å, 3 Na at 2.25–2.54 Å
O ×1 at 0.4694 0.2179 0.0931; neighbours 1 S at 1.48 Å, 4 Na at 2.44–2.78 Å
O ×1 at 0.8467 0.1228 0.1606; neighbours 1 S at 1.46 Å, 3 Na at 2.38–2.60 Å
O ×1 at 0.7398 0.9980 0.3765; neighbours 1 S at 1.46 Å, 3 Na at 2.37–2.51 Å
O ×1 at 0.0316 0.1357 0.3550; neighbours 1 H at 1.03 Å, 1 S at 1.55 Å, 1 Na at 2.38 Å
O ×1 at 0.8434 0.2792 0.3654; neighbours 1 S at 1.45 Å, 2 Na at 2.32–2.41 Å
O ×1 at 0.3904 0.4401 0.3645; neighbours 1 S at 1.45 Å, 2 Na at 2.31–2.41 Å
O ×1 at 0.1844 0.5579 0.3337; neighbours 1 H at 1.05 Å, 1 S at 1.54 Å, 1 Na at 2.21 Å
O ×1 at 0.4109 0.6210 0.1738; neighbours 1 S at 1.46 Å, 3 Na at 2.30–2.54 Å
O ×1 at 0.4565 0.7146 0.4110; neighbours 1 S at 1.46 Å, 4 Na at 2.52–2.95 Å
O ×1 at 0.8460 0.6186 0.3437; neighbours 1 S at 1.48 Å, 3 Na at 2.34–2.49 Å
O ×1 at 0.7417 0.5032 0.1237; neighbours 1 S at 1.47 Å, 3 Na at 2.36–2.44 Å
O ×1 at 0.0323 0.6429 0.1508; neighbours 1 S at 1.49 Å, 1 Na at 2.31 Å
O ×1 at 0.8401 0.7839 0.1471; neighbours 1 S at 1.46 Å, 2 Na at 2.29–2.40 Å
O ×1 at 0.6155 0.0496 0.8632; neighbours 1 S at 1.45 Å, 2 Na at 2.32–2.42 Å
O ×1 at 0.8122 0.9182 0.8385; neighbours 1 H at 1.04 Å, 1 S at 1.54 Å, 1 Na at 2.22 Å
O ×1 at 0.5923 0.8693 0.6710; neighbours 1 S at 1.46 Å, 3 Na at 2.29–2.51 Å
O ×1 at 0.5351 0.7734 0.9062; neighbours 1 S at 1.46 Å, 4 Na at 2.51–2.80 Å
Volume 176.8 Å³ per formula unit, formation energy -1.899 eV/atom

Crystal structures (±5 kJ/mol per atom)

### Na6UMo4O18
Space group P-1 (No. 2), 58 atoms in the conventional cell
Cell: a = 7.013 Å, b = 9.532 Å, c = 13.431 Å, α = 72.93 °, β = 87.84 °, γ = 83.65 °
Na ×2 at 0.1791 0.0244 0.0779; neighbours 6 O at 2.26–2.63 Å
Na ×2 at 0.7658 0.3288 0.1629; neighbours 5 O at 2.30–2.55 Å
Na ×2 at 0.7324 0.7823 0.7263; neighbours 6 O at 2.40–2.82 Å
Na ×2 at 0.4566 0.3175 0.9593; neighbours 5 O at 2.25–2.67 Å
Na ×2 at 0.9769 0.4087 0.3900; neighbours 6 O at 2.26–2.70 Å
Na ×2 at 0.3951 0.2465 0.5615; neighbours 7 O at 2.43–2.91 Å
U ×2 at 0.0730 0.8195 0.3302; neighbours 7 O at 1.81–2.43 Å
Mo ×2 at 0.3511 0.0056 0.8482; neighbours 4 O at 1.75–1.82 Å
Mo ×2 at 0.2450 0.9113 0.5689; neighbours 4 O at 1.73–1.80 Å
Mo ×2 at 0.9440 0.3632 0.9031; neighbours 4 O at 1.75–1.81 Å
Mo ×2 at 0.4703 0.5139 0.3286; neighbours 4 O at 1.74–1.80 Å
O ×2 at 0.1204 0.0944 0.5413; neighbours 1 Mo at 1.80 Å, 1 U at 2.43 Å, 1 Na at 2.60 Å
O ×2 at 0.4883 0.8412 0.8425; neighbours 1 Mo at 1.77 Å, 3 Na at 2.40–2.67 Å
O ×2 at 0.8391 0.0493 0.0668; neighbours 1 Mo at 1.75 Å, 2 Na at 2.26–2.38 Å
O ×2 at 0.3712 0.6990 0.3207; neighbours 1 Mo at 1.80 Å, 1 U at 2.29 Å, 1 Na at 2.52 Å
O ×2 at 0.3064 0.3819 0.3799; neighbours 1 Mo at 1.77 Å, 3 Na at 2.30–2.47 Å
O ×2 at 0.5256 0.0890 0.3885; neighbours 1 Mo at 1.73 Å, 1 Na at 2.40 Å
O ×2 at 0.0874 0.7579 0.1757; neighbours 1 Mo at 1.81 Å, 1 U at 2.31 Å, 1 Na at 2.63 Å
O ×2 at 0.1223 0.7893 0.6671; neighbours 1 Mo at 1.75 Å, 3 Na at 2.35–2.82 Å
O ×2 at 0.0008 0.6441 0.4089; neighbours 1 U at 1.81 Å, 3 Na at 2.35–2.91 Å
O ×2 at 0.1428 0.2881 0.9839; neighbours 1 Mo at 1.75 Å, 2 Na at 2.25–2.45 Å
O ×2 at 0.1385 0.9997 0.2544; neighbours 1 U at 1.82 Å, 2 Na at 2.32–2.44 Å
O ×2 at 0.7455 0.3854 0.9827; neighbours 1 Mo at 1.76 Å, 2 Na at 2.25–2.33 Å
O ×2 at 0.4525 0.4985 0.7946; neighbours 1 Mo at 1.75 Å, 2 Na at 2.30–2.37 Å
O ×2 at 0.6635 0.4782 0.4131; neighbours 1 Mo at 1.74 Å, 2 Na at 2.26–2.73 Å
O ×2 at 0.2461 0.1142 0.7240; neighbours 1 Mo at 1.82 Å, 1 U at 2.34 Å, 1 Na at 2.44 Å
O ×2 at 0.5058 0.8918 0.1026; neighbours 1 Mo at 1.75 Å, 2 Na at 2.36–2.48 Å
O ×2 at 0.9814 0.5371 0.8185; neighbours 1 Mo at 1.75 Å, 3 Na at 2.36–2.76 Å
O ×2 at 0.7285 0.1554 0.5428; neighbours 1 Mo at 1.79 Å, 1 U at 2.32 Å, 1 Na at 2.43 Å
Volume 426.5 Å³ per formula unit, formation energy -6454 kJ/mol

### Zr2Ir
Space group Fd-3m (No. 227), 96 atoms in the conventional cell, origin choice 2
Cell: a = 12.416 Å
Zr ×16 at 0.0000 0.7500 0.2500; neighbours 6 Ir at 2.80 Å, 6 Zr at 3.20 Å
Zr ×48 at 0.3750 0.8750 0.1878; neighbours 4 Ir at 2.72–3.17 Å, 10 Zr at 3.20–3.29 Å
Ir ×32 at 0.2779 0.9721 0.9721; neighbours 9 Zr at 2.72–3.17 Å, 3 Ir at 3.41 Å
Volume 59.8 Å³ per formula unit, formation energy -182 kJ/mol
Same arrangement of atoms: Mg2Pd

### NaMn3P3O13
Space group P-1 (No. 2), 40 atoms in the conventional cell
Cell: a = 6.156 Å, b = 7.324 Å, c = 10.222 Å, α = 99.92 °, β = 90.84 °, γ = 91.17 °
Na ×2 at 0.2466 0.6833 0.2074; neighbours 7 O at 2.39–2.63 Å
Mn ×2 at 0.7347 0.3672 0.1971; neighbours 6 O at 1.79–2.02 Å
Mn ×2 at 0.7494 0.7616 0.4450; neighbours 5 O at 1.88–2.01 Å
Mn ×1 at 0.5000 0.0000 0.0000; neighbours 6 O at 1.92–2.17 Å
Mn ×1 at 0.0000 0.0000 0.0000; neighbours 6 O at 1.91–2.17 Å
P ×2 at 0.7493 0.2141 0.4740; neighbours 4 O at 1.50–1.55 Å
P ×2 at 0.7646 0.7335 0.7678; neighbours 4 O at 1.50–1.56 Å
P ×2 at 0.2555 0.3111 0.8855; neighbours 4 O at 1.52–1.56 Å
O ×2 at 0.2550 0.3552 0.7420; neighbours 1 P at 1.56 Å, 2 Mn at 1.95–2.02 Å
O ×2 at 0.4426 0.7486 0.4300; neighbours 1 P at 1.55 Å, 1 Mn at 1.89 Å, 1 Na at 2.53 Å
O ×2 at 0.7529 0.7873 0.6325; neighbours 1 P at 1.50 Å, 1 Mn at 1.89 Å
O ×2 at 0.4575 0.2051 0.9084; neighbours 1 P at 1.52 Å, 1 Mn at 1.92 Å, 1 Na at 2.39 Å
O ×2 at 0.2662 0.6477 0.6235; neighbours 1 P at 1.54 Å, 1 Mn at 1.86 Å
O ×2 at 0.2709 0.8650 0.8926; neighbours 3 Mn at 1.79–2.17 Å
O ×2 at 0.9515 0.7947 0.0901; neighbours 1 P at 1.52 Å, 1 Mn at 1.91 Å, 1 Na at 2.40 Å
O ×2 at 0.7578 0.0183 0.4009; neighbours 1 P at 1.50 Å, 1 Mn at 2.01 Å
O ×2 at 0.9578 0.6168 0.7934; neighbours 1 P at 1.52 Å, 1 Mn at 1.89 Å, 1 Na at 2.51 Å
O ×2 at 0.4298 0.3844 0.2007; neighbours 1 P at 1.53 Å, 1 Mn at 1.88 Å, 1 Na at 2.47 Å
O ×2 at 0.2586 0.5140 0.9584; neighbours 1 P at 1.54 Å, 1 Mn at 1.94 Å, 1 Na at 2.63 Å
O ×2 at 0.0519 0.7302 0.4325; neighbours 1 P at 1.55 Å, 1 Mn at 1.88 Å, 1 Na at 2.58 Å
O ×2 at 0.2280 0.0834 0.1283; neighbours 1 P at 1.56 Å, 2 Mn at 1.92–2.17 Å
Volume 226.9 Å³ per formula unit, formation energy -4466 kJ/mol

### ZnMn4O9
Space group P4/n (No. 85), 28 atoms in the conventional cell, origin choice 2
Cell: a = 8.344 Å, c = 4.340 Å
Mn ×8 at 0.3419 0.5347 0.5841; neighbours 5 O at 1.68–1.99 Å, 1 Mn at 2.80 Å
Zn ×2 at 0.2500 0.2500 0.0403; neighbours 4 O at 2.07 Å
O ×2 at 0.2500 0.7500 0.5000; neighbours 4 Mn at 1.99 Å
O ×8 at 0.9853 0.6823 0.0423; neighbours 1 Mn at 1.68 Å, 1 Zn at 2.07 Å
O ×8 at 0.3580 0.0428 0.4547; neighbours 3 Mn at 1.85–1.91 Å
Volume 151.1 Å³ per formula unit, formation energy -1988 kJ/mol